# Relaxed crystal structures (calculated, ±1.5 kcal/mol per atom)

BaHN2O4
Space group P6_1 (No. 169), 48 atoms in the conventional cell
Cell: a = 7.052 Å, c = 17.659 Å
Ba ×6 at 0.2560 0.6847 0.8263; neighbours 8 O at 2.73–2.92 Å, 1 H at 3.06 Å
H ×6 at 0.1948 0.2285 0.7997; neighbours 1 Ba at 3.06 Å
N ×6 at 0.7983 0.9932 0.6289; neighbours 2 O at 1.25–1.27 Å
N ×6 at 0.6791 0.2140 0.8274; neighbours 2 O at 1.25–1.26 Å
O ×6 at 0.8533 0.3364 0.7934; neighbours 1 N at 1.25 Å, 2 Ba at 2.73–2.86 Å
O ×6 at 0.5137 0.1163 0.7849; neighbours 1 N at 1.26 Å, 2 Ba at 2.75–2.92 Å
O ×6 at 0.8228 0.0511 0.4303; neighbours 1 N at 1.25 Å, 2 Ba at 2.76–2.86 Å
O ×6 at 0.6622 0.0503 0.6076; neighbours 1 N at 1.27 Å, 2 Ba at 2.75–2.81 Å
Volume 126.7 Å³ per formula unit, formation energy -126 kcal/mol

---

BaH2N2O5
Space group P6_1 (No. 169), 60 atoms in the conventional cell
Cell: a = 7.035 Å, c = 17.632 Å
Ba ×6 at 0.4302 0.5779 0.8322; neighbours 10 O at 2.75–3.24 Å
H ×6 at 0.1692 0.1402 0.2138; neighbours 1 O at 0.98 Å
H ×6 at 0.1011 0.9528 0.2706; neighbours 1 O at 0.97 Å
N ×6 at 0.2433 0.2133 0.9774; neighbours 2 O at 1.25 Å
N ×6 at 0.5667 0.4474 0.1584; neighbours 2 O at 1.25 Å
O ×6 at 0.4375 0.3307 0.9557; neighbours 1 N at 1.25 Å, 2 Ba at 2.75–2.80 Å
O ×6 at 0.1054 0.2445 0.9427; neighbours 1 N at 1.26 Å, 2 Ba at 2.86–3.03 Å
O ×6 at 0.5883 0.2943 0.1307; neighbours 1 N at 1.26 Å, 2 Ba at 2.79–2.83 Å
O ×6 at 0.6162 0.6052 0.1146; neighbours 1 N at 1.25 Å, 2 Ba at 2.84–3.24 Å
O ×6 at 0.2298 0.0742 0.2478; neighbours 2 H at 0.97 Å, 2 Ba at 2.84–2.91 Å
Volume 125.9 Å³ per formula unit, formation energy -267 kcal/mol

---

BaH16P6N4O18
Space group P31c (No. 159), 90 atoms in the conventional cell
Cell: a = 11.103 Å, c = 8.935 Å
Ba ×2 at 0.3333 0.6667 0.2456; neighbours 9 O at 2.76–2.83 Å
P ×6 at 0.9967 0.4509 0.0142; neighbours 4 O at 1.48–1.62 Å
P ×6 at 0.0168 0.2959 0.2609; neighbours 4 O at 1.48–1.62 Å
H ×2 at 0.3333 0.6667 0.8716; neighbours 1 N at 1.02 Å
H ×6 at 0.2408 0.5870 0.7190; neighbours 1 N at 1.02 Å
H ×6 at 0.8406 0.0549 0.0624; neighbours 1 N at 1.03 Å
H ×6 at 0.7156 0.0540 0.9556; neighbours 1 N at 1.03 Å
H ×6 at 0.6857 0.9139 0.0547; neighbours 1 N at 1.03 Å
H ×6 at 0.7861 0.9587 0.9006; neighbours 1 N at 1.03 Å
N ×2 at 0.3333 0.6667 0.7572; neighbours 4 H at 1.02 Å
N ×6 at 0.7582 0.9958 0.9919; neighbours 4 H at 1.03 Å
O ×6 at 0.8765 0.4595 0.9549; neighbours 1 P at 1.48 Å, 1 Ba at 2.76 Å
O ×6 at 0.1340 0.5789 0.0247; neighbours 1 P at 1.48 Å, 1 Ba at 2.76 Å
O ×6 at 0.9472 0.3750 0.1749; neighbours 2 P at 1.62 Å
O ×6 at 0.9332 0.1445 0.2327; neighbours 1 P at 1.48 Å
O ×6 at 0.1686 0.3728 0.2328; neighbours 1 P at 1.48 Å, 1 Ba at 2.83 Å
O ×6 at 0.9842 0.3177 0.4297; neighbours 2 P at 1.60 Å
Volume 477.0 Å³ per formula unit, formation energy -1722 kcal/mol

---

BaNpH3O6
Space group P-1 (No. 2), 22 atoms in the conventional cell
Cell: a = 6.744 Å, b = 6.971 Å, c = 7.390 Å, α = 89.43 °, β = 65.46 °, γ = 66.04 °
Ba ×2 at 0.2886 0.0418 0.3341; neighbours 9 O at 2.65–3.01 Å
Np ×1 at 0.0000 0.0000 0.0000; neighbours 6 O at 1.88–2.37 Å
Np ×1 at 0.5000 0.5000 0.5000; neighbours 6 O at 1.89–2.34 Å
H ×2 at 0.7588 0.4558 0.0615; neighbours 1 O at 0.97 Å
H ×2 at 0.0194 0.4462 0.1902; neighbours 1 O at 0.97 Å
H ×2 at 0.1554 0.5392 0.2657; neighbours 1 O at 0.97 Å
O ×2 at 0.7108 0.9884 0.0383; neighbours 1 Np at 1.89 Å, 2 Ba at 2.65–2.76 Å
O ×2 at 0.9629 0.9386 0.2569; neighbours 1 Np at 1.88 Å, 2 Ba at 2.76–2.83 Å
O ×2 at 0.7542 0.3373 0.5667; neighbours 1 Np at 1.89 Å, 2 Ba at 2.83–3.01 Å
O ×2 at 0.5783 0.7339 0.4773; neighbours 1 Np at 1.89 Å, 2 Ba at 2.72–2.79 Å
O ×2 at 0.7849 0.3657 0.1585; neighbours 1 H at 0.97 Å, 2 Np at 2.34–2.37 Å
O ×2 at 0.1778 0.4219 0.1776; neighbours 2 H at 0.97 Å, 1 Ba at 2.82 Å
Volume 141.7 Å³ per formula unit, formation energy -562 kcal/mol

---

# Relaxed crystal structure (±0.05 eV/atom)

### BaH2O3
Space group Pm (No. 6), 6 atoms in the conventional cell
Cell: a = 3.873 Å, b = 3.914 Å, c = 4.705 Å, β = 93.82 °
Ba ×1 at 0.9608 0.5000 0.4729; neighbours 10 O at 2.68–3.52 Å
H ×2 at 0.4345 0.2947 0.0102; neighbours 1 O at 1.00 Å
O ×1 at 0.5595 0.5000 0.9407; neighbours 2 H at 1.00 Å, 4 Ba at 2.78–3.52 Å
O ×1 at 0.4293 0.0000 0.4472; neighbours 1 O at 1.51 Å, 4 Ba at 2.68–2.84 Å
O ×1 at 0.2243 0.0000 0.1618; neighbours 1 O at 1.51 Å, 2 Ba at 2.69 Å
Volume 71.2 Å³ per formula unit, formation energy -1.612 eV/atom